# Relaxed crystal structures (calculated, ±0.03 eV/atom)

Na14Ca4In4Si5S7O48
Space group P1 (No. 1), 246 atoms in the conventional cell
Cell: a = 9.048 Å, b = 15.889 Å, c = 21.942 Å, α = 89.43 °, β = 89.83 °, γ = 89.37 °
Na: neighbours 5 to 8 O at 2.19–3.04 Å
Ca: neighbours 6 to 8 O at 2.17–2.83 Å
In: neighbours 6 O at 1.99–2.53 Å
Si: neighbours 4 O at 1.59–1.69 Å
S: neighbours 4 O at 1.45–1.50 Å
O: neighbours 0 to 1 Si at 1.59–1.69 Å, 0 to 4 Na at 2.19–3.04 Å, 0 to 2 Ca at 2.17–2.83 Å, 0 to 1 S at 1.45–1.50 Å, 0 to 1 In at 1.99–2.53 Å
Volume 1051.4 Å³ per formula unit, formation energy -2.330 eV/atom

---

BaY2Te4
Space group Pnma (No. 62), 28 atoms in the conventional cell
Cell: a = 13.601 Å, b = 4.425 Å, c = 16.092 Å
Ba ×4 at 0.2387 0.2500 0.8301; neighbours 8 Te at 3.50–3.69 Å, 7 Y at 4.31–5.03 Å, 2 Ba at 4.42 Å
Y ×4 at 0.5591 0.2500 0.8906; neighbours 6 Te at 3.03–3.09 Å, 2 Ba at 4.31–4.47 Å, 4 Y at 4.42–4.46 Å
Y ×4 at 0.4184 0.7500 0.5960; neighbours 6 Te at 3.03–3.09 Å, 4 Y at 4.40–4.42 Å, 5 Ba at 4.78–5.03 Å
Te ×4 at 0.0273 0.7500 0.2159; neighbours 3 Y at 3.03–3.05 Å, 2 Ba at 3.68–3.69 Å
Te ×4 at 0.4082 0.7500 0.9235; neighbours 3 Y at 3.03–3.06 Å, 2 Ba at 3.53 Å
Te ×4 at 0.2046 0.7500 0.6617; neighbours 3 Y at 3.09 Å, 2 Ba at 3.53 Å
Te ×4 at 0.1284 0.7500 0.9706; neighbours 3 Y at 3.05 Å, 2 Ba at 3.50 Å
Volume 242.1 Å³ per formula unit, formation energy -1.847 eV/atom

---

Na5Hf2Sn2Si3P3O24
Space group P1 (No. 1), 117 atoms in the conventional cell
Cell: a = 8.898 Å, b = 8.903 Å, c = 22.200 Å, α = 90.00 °, β = 89.97 °, γ = 60.06 °
Na: neighbours 6 to 8 O at 2.31–3.03 Å
Hf: neighbours 6 O at 1.96–2.19 Å
Si: neighbours 4 O at 1.60–1.64 Å
Sn: neighbours 6 O at 1.94–2.12 Å
P: neighbours 4 O at 1.51–1.54 Å
O: neighbours 0 to 1 P at 1.51–1.54 Å, 0 to 1 Sn at 1.94–2.12 Å, 0 to 3 Na at 2.31–3.03 Å, 0 to 1 Si at 1.60–1.64 Å, 0 to 1 Hf at 1.96–2.19 Å
Volume 508.0 Å³ per formula unit, formation energy -2.792 eV/atom

---

Li2Mn3B3O9
Space group P-1 (No. 2), 34 atoms in the conventional cell
Cell: a = 5.873 Å, b = 7.790 Å, c = 8.866 Å, α = 110.59 °, β = 106.26 °, γ = 98.78 °
Li ×2 at 0.7712 0.4778 0.6141; neighbours 4 O at 1.87–2.08 Å
Li ×2 at 0.5626 0.8710 0.0530; neighbours 4 O at 1.85–2.09 Å
Mn ×2 at 0.3360 0.0956 0.2645; neighbours 5 O at 1.92–2.06 Å
Mn ×2 at 0.9271 0.1899 0.4276; neighbours 5 O at 1.99–2.24 Å
Mn ×2 at 0.2735 0.5287 0.0546; neighbours 5 O at 2.04–2.18 Å
B ×2 at 0.0570 0.8127 0.9316; neighbours 3 O at 1.34–1.41 Å
B ×2 at 0.3010 0.5608 0.7315; neighbours 3 O at 1.36–1.40 Å
B ×2 at 0.5788 0.8481 0.3848; neighbours 3 O at 1.32–1.42 Å
O ×2 at 0.2538 0.9767 0.0160; neighbours 1 B at 1.39 Å, 2 Li at 1.85–2.09 Å, 1 Mn at 1.94 Å
O ×2 at 0.9109 0.7713 0.7603; neighbours 1 B at 1.41 Å, 2 Mn at 1.92–2.22 Å, 1 Li at 2.08 Å
O ×2 at 0.3660 0.6698 0.6464; neighbours 1 B at 1.40 Å, 1 Li at 2.03 Å, 2 Mn at 2.06–2.24 Å
O ×2 at 0.5903 0.9619 0.2915; neighbours 1 B at 1.42 Å, 1 Li at 1.93 Å, 2 Mn at 1.96–2.15 Å
O ×2 at 0.0880 0.4173 0.6530; neighbours 1 B at 1.36 Å, 1 Li at 1.96 Å, 1 Mn at 1.99 Å
O ×2 at 0.4147 0.6796 0.3193; neighbours 1 B at 1.32 Å, 1 Li at 1.87 Å, 1 Mn at 2.06 Å
O ×2 at 0.4431 0.6152 0.9042; neighbours 1 B at 1.39 Å, 1 Li at 1.85 Å, 2 Mn at 2.10–2.16 Å
O ×2 at 0.7578 0.9317 0.5506; neighbours 1 B at 1.39 Å, 2 Mn at 1.94–2.20 Å
O ×2 at 0.9819 0.3036 0.9910; neighbours 1 B at 1.34 Å, 2 Mn at 2.04–2.18 Å
Volume 175.0 Å³ per formula unit, formation energy -2.412 eV/atom

---

AgSbF6
Space group Ia-3 (No. 206), 64 atoms in the conventional cell
Cell: a = 9.716 Å
Ag ×8 at 0.0000 0.0000 0.5000; neighbours 6 F at 2.49 Å
Sb ×8 at 0.2500 0.7500 0.2500; neighbours 6 F at 1.88 Å
F ×48 at 0.3950 0.8624 0.8110; neighbours 1 Sb at 1.88 Å, 1 Ag at 2.49 Å
Volume 114.6 Å³ per formula unit, formation energy -2.177 eV/atom

---

Zn4InGaO7
Space group P6_3/mmc (No. 194), 26 atoms in the conventional cell
Cell: a = 3.271 Å, c = 32.737 Å
Zn ×4 at 0.3333 0.6667 0.9074; neighbours 4 O at 1.96–1.99 Å
Zn ×4 at 0.0000 0.0000 0.8286; neighbours 4 O at 1.96–1.98 Å
In ×2 at 0.0000 0.0000 0.0000; neighbours 6 O at 2.17 Å
Ga ×2 at 0.3333 0.6667 0.7500; neighbours 5 O at 1.89–1.96 Å
O ×4 at 0.3333 0.6667 0.9672; neighbours 1 Zn at 1.96 Å, 3 In at 2.17 Å
O ×4 at 0.0000 0.0000 0.8886; neighbours 4 Zn at 1.96–1.99 Å
O ×4 at 0.3333 0.6667 0.8099; neighbours 1 Ga at 1.96 Å, 3 Zn at 1.98 Å
O ×2 at 0.0000 0.0000 0.7500; neighbours 3 Ga at 1.89 Å
Volume 151.7 Å³ per formula unit, formation energy -1.935 eV/atom